XN3 (I4/mcm), X = K, Rb and Cs (calculated, from a machine-learned potential, ±0.05 eV/atom)

| compound | a (Å) | c (Å) | energy of formation (eV/atom) |
| --- | --- | --- | --- |
| KN3 | 6.038 | 6.969 | −0.031 |
| RbN3 | 6.227 | 7.416 | −0.031 |
| CsN3 | 6.460 | 7.976 | −0.046 |